# Relaxed crystal structures (calculated, machine-learned potential, ±0.03 eV/atom)

Ba2EuVO6
Space group Fm-3m (No. 225), 40 atoms in the conventional cell
Cell: a = 8.288 Å
Ba ×8 at 0.7500 0.2500 0.7500; neighbours 12 O at 2.94 Å
Eu ×4 at 0.5000 0.5000 0.0000; neighbours 6 O at 2.26 Å
V ×4 at 0.5000 0.0000 0.0000; neighbours 6 O at 1.89 Å
O ×24 at 0.2723 0.5000 0.5000; neighbours 1 V at 1.89 Å, 1 Eu at 2.26 Å, 4 Ba at 2.94 Å
Volume 142.3 Å³ per formula unit, formation energy -3.051 eV/atom
Same arrangement of atoms: Cs2AgGaCl6, Na2CuScF6, Cs2TlCuBr6, Rb2AgScCl6

BaEuYVO6
Space group F-43m (No. 216), 40 atoms in the conventional cell
Cell: a = 8.146 Å
Ba ×4 at 0.7500 0.2500 0.7500; neighbours 12 O at 2.88 Å
Eu ×4 at 0.7500 0.7500 0.7500; neighbours 12 O at 2.88 Å
Y ×4 at 0.0000 0.0000 0.0000; neighbours 6 O at 2.20 Å
V ×4 at 0.5000 0.0000 0.0000; neighbours 6 O at 1.88 Å
O ×24 at 0.7304 0.0000 0.0000; neighbours 1 V at 1.88 Å, 1 Y at 2.20 Å, 2 Eu at 2.88 Å, 2 Ba at 2.88 Å
Volume 135.1 Å³ per formula unit, formation energy -3.178 eV/atom
Same arrangement of atoms: SrEuZrTiO6, KLaFeHfO6, NaBaPrNbO6, NaCaDyFeO6

Ba2EuWO6
Space group Pn-3 (No. 201), 40 atoms in the conventional cell, origin choice 2
Cell: a = 8.520 Å
Ba ×2 at 0.2500 0.2500 0.2500; neighbours 12 O at 3.02 Å
Ba ×6 at 0.7500 0.7500 0.2500; neighbours 12 O at 2.76–3.28 Å
Eu ×4 at 0.5000 0.5000 0.5000; neighbours 6 O at 2.36 Å
W ×4 at 0.0000 0.0000 0.0000; neighbours 6 O at 1.93 Å
O ×24 at 0.9797 0.0225 0.2244; neighbours 1 W at 1.93 Å, 1 Eu at 2.36 Å, 4 Ba at 2.76–3.28 Å
Volume 154.6 Å³ per formula unit, formation energy -3.003 eV/atom
Same arrangement of atoms: Ba2LaVO6, Ba2TbBiO6, Ba2PrSbO6, Ba2SnWO6